Crystal structure (computed, from a machine-learned potential, ±0.05 eV/atom)

MnPdAu2
Space group I-4m2 (No. 119), 8 atoms in the conventional cell
Cell: a = 3.975 Å, c = 7.969 Å
Mn ×2 at 0.0000 0.0000 0.0000; neighbours 8 Au at 2.81 Å, 4 Pd at 2.81 Å
Pd ×2 at 0.0000 0.5000 0.2500; neighbours 8 Au at 2.81 Å, 4 Mn at 2.81 Å
Au ×2 at 0.0000 0.0000 0.5000; neighbours 4 Mn at 2.81 Å, 4 Au at 2.81 Å, 4 Pd at 2.81 Å
Au ×2 at 0.5000 0.0000 0.2500; neighbours 4 Pd at 2.81 Å, 4 Au at 2.81 Å, 4 Mn at 2.81 Å
Volume 62.9 Å³ per formula unit, formation energy -0.340 eV/atom
Same arrangement of atoms: MgPdZn2, MnAu2Zn